# Relaxed crystal structures (calculated, from a machine-learned potential, ±0.05 eV/atom)

### Ti5Si3
Space group P6_3/mcm (No. 193), 16 atoms in the conventional cell
Cell: a = 7.426 Å, c = 5.133 Å
Ti ×4 at 0.3333 0.6667 0.0000; neighbours 8 Ti at 2.57–3.11 Å, 6 Si at 2.62 Å
Ti ×6 at 0.2497 0.0000 0.2500; neighbours 5 Si at 2.55–2.78 Å, 10 Ti at 3.11–3.21 Å
Si ×6 at 0.6075 0.0000 0.2500; neighbours 9 Ti at 2.55–2.78 Å
Volume 122.6 Å³ per formula unit, formation energy -0.767 eV/atom

### K2LiTaCl6
Space group Fm-3m (No. 225), 40 atoms in the conventional cell
Cell: a = 9.908 Å
K ×8 at 0.7500 0.2500 0.7500; neighbours 12 Cl at 3.50 Å
Li ×4 at 0.5000 0.5000 0.0000; neighbours 6 Cl at 2.49 Å
Ta ×4 at 0.5000 0.0000 0.0000; neighbours 6 Cl at 2.46 Å
Cl ×24 at 0.7484 0.0000 0.0000; neighbours 1 Ta at 2.46 Å, 1 Li at 2.49 Å, 4 K at 3.50 Å
Volume 243.2 Å³ per formula unit, formation energy -1.825 eV/atom

### Ta2TcRu
Space group P4/mmm (No. 123), 4 atoms in the conventional cell
Cell: a = 4.444 Å, c = 3.171 Å
Ta ×2 at 0.5000 0.0000 0.0000; neighbours 4 Tc at 2.73 Å, 4 Ru at 2.73 Å, 6 Ta at 3.14–3.17 Å
Tc ×1 at 0.5000 0.5000 0.5000; neighbours 8 Ta at 2.73 Å, 4 Ru at 3.14 Å, 2 Tc at 3.17 Å
Ru ×1 at 0.0000 0.0000 0.5000; neighbours 8 Ta at 2.73 Å, 4 Tc at 3.14 Å, 2 Ru at 3.17 Å
Volume 62.6 Å³ per formula unit, formation energy -0.458 eV/atom

### FeAs2
Space group Pnnm (No. 58), 6 atoms in the conventional cell
Cell: a = 5.272 Å, b = 5.958 Å, c = 2.862 Å
Fe ×2 at 0.5000 0.0000 0.0000; neighbours 6 As at 2.35–2.37 Å, 2 Fe at 2.86 Å
As ×4 at 0.6766 0.3625 0.0000; neighbours 3 Fe at 2.35–2.37 Å, 1 As at 2.48 Å
Volume 45.0 Å³ per formula unit, formation energy -0.288 eV/atom

### La15Rh5Cd2
Space group R3m (No. 160), 132 atoms in the conventional cell
Cell: a = 10.126 Å, c = 43.913 Å
La ×9 at 0.0809 0.5405 0.8598; neighbours 4 Rh at 2.90–3.65 Å, 11 La at 3.60–4.16 Å
La ×9 at 0.0712 0.5356 0.7086; neighbours 3 Rh at 2.94 Å, 3 Cd at 3.55–3.62 Å, 9 La at 3.58–3.98 Å
La ×9 at 0.9199 0.4599 0.7843; neighbours 4 Rh at 2.88–3.64 Å, 1 Cd at 3.43 Å, 10 La at 3.58–3.85 Å
La ×9 at 0.9161 0.4580 0.9350; neighbours 1 Cd at 3.43 Å, 11 La at 3.60–4.13 Å, 2 Rh at 3.63 Å
La ×9 at 0.7510 0.8755 0.6712; neighbours 2 Rh at 3.46–3.67 Å, 2 Cd at 3.47 Å, 10 La at 3.60–3.82 Å
La ×9 at 0.2532 0.1266 0.7417; neighbours 3 Rh at 2.91–3.65 Å, 10 La at 3.68–3.87 Å, 2 Cd at 3.70 Å
La ×9 at 0.2515 0.1257 0.8846; neighbours 3 Rh at 3.00 Å, 11 La at 3.80–3.87 Å
La ×9 at 0.7475 0.8737 0.9569; neighbours 2 Rh at 2.83–2.91 Å, 2 Cd at 3.70 Å, 10 La at 3.73–3.87 Å
La ×9 at 0.7473 0.8737 0.8128; neighbours 4 Rh at 2.95–3.90 Å, 11 La at 3.78–3.91 Å
La ×3 at 0.3333 0.6667 0.7797; neighbours 3 Rh at 2.96 Å, 12 La at 3.63–4.16 Å
La ×3 at 0.3333 0.6667 0.9325; neighbours 3 Rh at 2.93 Å, 3 Cd at 3.54 Å, 9 La at 3.66–3.88 Å
La ×3 at 0.6667 0.3333 0.8552; neighbours 3 Rh at 2.94 Å, 12 La at 3.64–4.13 Å
Cd ×9 at 0.4564 0.2282 0.6680; neighbours 3 Cd at 3.10–3.19 Å, 9 La at 3.43–3.70 Å
Cd ×3 at 0.6667 0.3333 0.7248; neighbours 3 Cd at 3.10 Å, 9 La at 3.43–3.70 Å
Rh ×9 at 0.3784 0.1892 0.8211; neighbours 9 La at 2.88–3.65 Å
Rh ×9 at 0.6254 0.8127 0.7459; neighbours 9 La at 2.91–3.64 Å
Rh ×9 at 0.6185 0.8092 0.8977; neighbours 9 La at 2.83–3.90 Å
Rh ×3 at 0.0000 0.0000 0.9999; neighbours 9 La at 2.91–3.67 Å
Volume 649.9 Å³ per formula unit, formation energy -0.424 eV/atom

### GaVN2
Space group Pna2_1 (No. 33), 16 atoms in the conventional cell
Cell: a = 5.616 Å, b = 6.505 Å, c = 5.131 Å
V ×4 at 0.0818 0.3781 0.9952; neighbours 4 N at 1.98–2.01 Å
Ga ×4 at 0.0809 0.8754 0.0036; neighbours 4 N at 1.95 Å
N ×4 at 0.0806 0.8771 0.3848; neighbours 2 Ga at 1.95 Å, 2 V at 1.98 Å
N ×4 at 0.0885 0.3701 0.3863; neighbours 2 Ga at 1.95 Å, 2 V at 1.98–2.01 Å
Volume 46.9 Å³ per formula unit, formation energy -0.527 eV/atom